## Relaxed crystal structures (computed, ±0.05 eV/atom)

### MgTe2
Space group Pa-3 (No. 205), 12 atoms in the conventional cell
Cell: a = 6.991 Å
Mg ×4 at 0.5000 0.5000 0.5000; neighbours 6 Te at 2.93 Å
Te ×8 at 0.8866 0.8866 0.8866; neighbours 1 Te at 2.75 Å, 3 Mg at 2.93 Å
Volume 85.4 Å³ per formula unit, formation energy -0.757 eV/atom

### Mg14WZn
Space group P-6m2 (No. 187), 16 atoms in the conventional cell
Cell: a = 6.215 Å, c = 9.944 Å
Mg ×3 at 0.0008 0.5004 0.0000; neighbours 10 Mg at 3.06–3.13 Å, 2 Zn at 3.11 Å
Mg ×3 at 0.0007 0.5004 0.5000; neighbours 10 Mg at 3.05–3.11 Å, 2 W at 3.11 Å
Mg ×6 at 0.1590 0.8410 0.2548; neighbours 10 Mg at 2.96–3.25 Å, 1 W at 2.98 Å, 1 Zn at 3.06 Å
Mg ×2 at 0.6667 0.3333 0.2487; neighbours 12 Mg at 3.06–3.11 Å
Zn ×1 at 0.0000 0.0000 0.0000; neighbours 12 Mg at 3.06–3.11 Å
W ×1 at 0.0000 0.0000 0.5000; neighbours 12 Mg at 2.98–3.11 Å
Volume 332.6 Å³ per formula unit, formation energy 0.150 eV/atom

### Na2CaS2O8
Space group C2/c (No. 15), 52 atoms in the conventional cell
Cell: a = 10.003 Å, b = 8.249 Å, c = 8.439 Å, β = 111.48 °
Na ×8 at 0.6393 0.9467 0.9357; neighbours 7 O at 2.32–2.72 Å
Ca ×4 at 0.5000 0.5614 0.2500; neighbours 8 O at 2.32–2.65 Å
S ×8 at 0.3146 0.2855 0.3111; neighbours 4 O at 1.47 Å
O ×8 at 0.6141 0.8716 0.6332; neighbours 1 S at 1.47 Å, 3 Na at 2.32–2.55 Å
O ×8 at 0.6619 0.6642 0.8450; neighbours 1 S at 1.48 Å, 2 Na at 2.35–2.49 Å, 1 Ca at 2.40 Å
O ×8 at 0.3404 0.2267 0.7252; neighbours 1 S at 1.47 Å, 1 Ca at 2.32 Å, 1 Na at 2.72 Å
O ×8 at 0.1238 0.9137 0.0608; neighbours 1 S at 1.48 Å, 2 Ca at 2.47–2.65 Å, 1 Na at 2.63 Å
Volume 162.0 Å³ per formula unit, formation energy -2.279 eV/atom